Crystal structures of MnCoGe (computed, ±7 meV/atom)

1) P6_3/mmc, 38.2 Å³ per formula unit, relative energy 21 meV/atom
   Mn: 2 Mn at 2.66 Å, 6 Co at 2.70 Å, 6 Ge at 2.70 Å
   Co: 5 Ge at 2.35–2.66 Å, 6 Mn at 2.70 Å
   Ge: 5 Co at 2.35–2.66 Å, 6 Mn at 2.70 Å

2) Pnma, 39.7 Å³ per formula unit, relative energy 0 meV/atom
   Mn: 6 Ge at 2.62–3.37 Å, 6 Co at 2.72–2.83 Å, 4 Mn at 3.09–3.29 Å
   Co: 4 Ge at 2.32–2.36 Å, 6 Mn at 2.72–2.83 Å, 2 Co at 2.81 Å
   Ge: 4 Co at 2.32–2.36 Å, 6 Mn at 2.62–3.37 Å